## Crystal structures (computed, ±6 kJ/mol per atom)

### ReTe2Cl4
Space group I-4 (No. 82), 56 atoms in the conventional cell
Cell: a = 10.735 Å, c = 13.552 Å
Re ×8 at 0.3779 0.0440 0.1743; neighbours 2 Cl at 2.48 Å, 4 Te at 2.60–2.71 Å, 1 Re at 2.79 Å
Te ×8 at 0.4307 0.8103 0.1423; neighbours 3 Re at 2.60 Å
Te ×8 at 0.2209 0.2292 0.1196; neighbours 4 Cl at 2.34–2.84 Å, 1 Re at 2.71 Å
Cl ×8 at 0.1583 0.9779 0.1556; neighbours 1 Re at 2.48 Å, 1 Te at 2.82 Å
Cl ×8 at 0.3560 0.0673 0.9930; neighbours 1 Re at 2.48 Å, 1 Te at 2.84 Å
Cl ×8 at 0.8438 0.9096 0.5905; neighbours 1 Te at 2.38 Å
Cl ×8 at 0.1305 0.3095 0.2632; neighbours 1 Te at 2.34 Å
Volume 195.2 Å³ per formula unit, formation energy -394 kJ/mol
Same arrangement of atoms: ReTe2Br4

### Na2Mg2Hf2SiS5O24
Space group P1 (No. 1), 108 atoms in the conventional cell
Cell: a = 8.675 Å, b = 8.685 Å, c = 22.376 Å, α = 89.74 °, β = 89.76 °, γ = 60.20 °
Na: neighbours 4 to 6 O at 2.17–2.87 Å
Hf: neighbours 6 O at 1.88–2.21 Å
Mg: neighbours 6 O at 1.88–2.24 Å
Si: neighbours 4 O at 1.57–1.68 Å
S: neighbours 4 O at 1.43–1.52 Å
O: neighbours 0 to 1 Si at 1.57–1.68 Å, 0 to 1 Mg at 1.88–2.24 Å, 0 to 1 Na at 2.17–2.87 Å, 0 to 1 S at 1.43–1.52 Å, 0 to 1 Hf at 1.88–2.21 Å
Volume 487.6 Å³ per formula unit, formation energy -8257 kJ/mol

### Ga3NO3
Space group C2/m (No. 12), 56 atoms in the conventional cell
Cell: a = 10.170 Å, b = 5.823 Å, c = 10.176 Å, β = 109.59 °
Ga ×2 at 0.5000 0.0000 0.5000; neighbours 2 N at 1.96 Å, 4 O at 2.06 Å
Ga ×4 at 0.9390 0.0000 0.3088; neighbours 4 O at 1.86–1.87 Å
Ga ×4 at 0.7500 0.7500 0.5000; neighbours 2 N at 1.96 Å, 4 O at 2.05 Å
Ga ×4 at 0.7480 0.0000 0.7555; neighbours 1 N at 1.93 Å, 5 O at 2.01–2.03 Å
Ga ×4 at 0.7500 0.7500 0.0000; neighbours 2 N at 1.95 Å, 4 O at 2.04–2.08 Å
Ga ×4 at 0.9466 0.5000 0.8047; neighbours 2 N at 1.91–1.93 Å, 2 O at 1.94 Å
Ga ×2 at 0.0000 0.0000 0.0000; neighbours 6 O at 1.98 Å
N ×4 at 0.1310 0.5000 0.3965; neighbours 4 Ga at 1.93–1.96 Å
N ×4 at 0.1452 0.5000 0.8846; neighbours 4 Ga at 1.91–1.95 Å
O ×8 at 0.3705 0.2421 0.3733; neighbours 4 Ga at 1.87–2.06 Å
O ×4 at 0.1343 0.0000 0.3705; neighbours 4 Ga at 1.87–2.05 Å
O ×8 at 0.8771 0.7650 0.8772; neighbours 4 Ga at 1.94–2.08 Å
O ×4 at 0.1230 0.0000 0.8848; neighbours 4 Ga at 1.86–2.04 Å
Volume 71.0 Å³ per formula unit, formation energy -1189 kJ/mol

### As
Space group Imm2 (No. 44), 6 atoms in the conventional cell
Cell: a = 3.367 Å, b = 9.513 Å, c = 4.152 Å
As ×4 at 0.5000 0.1299 0.2132; neighbours 3 As at 2.47–2.57 Å
As ×2 at 0.0000 0.0000 0.5748; neighbours 4 As at 2.57 Å
Volume 22.2 Å³ per formula unit, formation energy 34 kJ/mol

### YPd2B2C
Space group I4/mmm (No. 139), 12 atoms in the conventional cell
Cell: a = 3.737 Å, c = 10.710 Å
Y ×2 at 0.0000 0.0000 0.5000; neighbours 4 C at 2.64 Å, 8 B at 3.02 Å, 8 Pd at 3.26 Å, 4 Y at 3.74 Å
B ×4 at 0.5000 0.5000 0.6368; neighbours 1 C at 1.46 Å, 4 Pd at 2.23 Å, 4 Y at 3.02 Å
Pd ×4 at 0.5000 0.0000 0.7500; neighbours 4 B at 2.23 Å, 4 Pd at 2.64 Å, 4 Y at 3.26 Å
C ×2 at 0.0000 0.0000 0.0000; neighbours 2 B at 1.46 Å, 4 Y at 2.64 Å
Volume 74.8 Å³ per formula unit, formation energy -315 kJ/mol
Same arrangement of atoms: TbCo2B2C, ThPd2B2C, YNi2B2C, ThNi2B2C

### MgCoV2O6
Space group P1 (No. 1), 10 atoms in the conventional cell
Cell: a = 4.986 Å, b = 5.015 Å, c = 5.349 Å, α = 62.08 °, β = 62.31 °, γ = 60.73 °
Mg ×1 at 0.7846 0.8017 0.6152; neighbours 6 O at 2.00–2.20 Å
V ×1 at 0.0004 0.0012 0.9786; neighbours 6 O at 1.74–2.12 Å
V ×1 at 0.5070 0.4969 0.4792; neighbours 6 O at 1.76–2.16 Å
Co ×1 at 0.3005 0.2892 0.1167; neighbours 6 O at 1.99–2.22 Å
O ×1 at 0.6242 0.8725 0.2855; neighbours 2 V at 1.91–1.99 Å, 1 Co at 2.02 Å, 1 Mg at 2.08 Å
O ×1 at 0.2390 0.6171 0.2887; neighbours 2 V at 1.76–2.12 Å, 1 Co at 2.08 Å, 1 Mg at 2.20 Å
O ×1 at 0.8797 0.2225 0.2842; neighbours 2 V at 1.86–2.10 Å, 1 Co at 1.99 Å, 1 Mg at 2.12 Å
O ×1 at 0.1083 0.7456 0.7858; neighbours 2 V at 1.74–2.16 Å, 1 Mg at 2.05 Å, 1 Co at 2.22 Å
O ×1 at 0.7187 0.3813 0.7848; neighbours 2 V at 1.89–2.06 Å, 1 Mg at 2.00 Å, 1 Co at 2.11 Å
O ×1 at 0.3748 0.1211 0.7835; neighbours 2 V at 1.91–2.00 Å, 1 Mg at 2.00 Å, 1 Co at 2.12 Å
Volume 98.2 Å³ per formula unit, formation energy -2271 kJ/mol

### BaPbS2O8
Space group Pmc2_1 (No. 26), 24 atoms in the conventional cell
Cell: a = 5.402 Å, b = 6.943 Å, c = 8.607 Å
Ba ×2 at 0.0000 0.4154 0.3252; neighbours 13 O at 2.71–3.46 Å
Pb ×2 at 0.5000 0.0938 0.6799; neighbours 10 O at 2.62–2.92 Å
S ×2 at 0.0000 0.0668 0.9325; neighbours 4 O at 1.45–1.49 Å
S ×2 at 0.5000 0.4393 0.0674; neighbours 4 O at 1.46–1.48 Å
O ×4 at 0.2236 0.9408 0.9309; neighbours 1 S at 1.49 Å, 2 Pb at 2.62–2.83 Å, 1 Ba at 2.90 Å
O ×4 at 0.7195 0.5651 0.0890; neighbours 1 S at 1.48 Å, 2 Ba at 2.73 Å, 1 Pb at 2.76 Å
O ×2 at 0.0000 0.1813 0.7879; neighbours 1 S at 1.48 Å, 1 Ba at 2.82 Å, 2 Pb at 2.92 Å
O ×2 at 0.5000 0.2884 0.1877; neighbours 1 S at 1.47 Å, 1 Pb at 2.65 Å, 2 Ba at 3.08 Å
O ×2 at 0.0000 0.1885 0.0697; neighbours 1 S at 1.45 Å, 2 Ba at 2.71–3.46 Å
O ×2 at 0.5000 0.3602 0.9098; neighbours 1 S at 1.46 Å, 1 Pb at 2.71 Å, 2 Ba at 3.20 Å
Volume 161.4 Å³ per formula unit, formation energy -2412 kJ/mol

### Pu3Th
Space group P6_3/mmc (No. 194), 8 atoms in the conventional cell
Cell: a = 6.853 Å, c = 5.570 Å
Pu ×6 at 0.3269 0.1635 0.7500; neighbours 8 Pu at 3.36–3.49 Å, 4 Th at 3.43 Å
Th ×2 at 0.6667 0.3333 0.2500; neighbours 12 Pu at 3.43 Å, 6 Th at 4.84 Å
Volume 113.3 Å³ per formula unit, formation energy 22 kJ/mol
Same arrangement of atoms: LaPm3, AcSm3